Crystal structures (calculated, from a machine-learned potential, ±0.03 eV per atom)

### KNaAl2As2O9
Space group Pnma (No. 62), 60 atoms in the conventional cell
Cell: a = 8.211 Å, b = 5.492 Å, c = 16.861 Å
K ×4 at 0.9494 0.2500 0.7686; neighbours 7 O at 2.60–3.01 Å
Na ×4 at 0.0818 0.7500 0.6338; neighbours 8 O at 2.23–2.86 Å
Al ×4 at 0.2815 0.2500 0.9395; neighbours 6 O at 1.83–2.05 Å
Al ×4 at 0.0000 0.5000 0.0000; neighbours 6 O at 1.81–1.93 Å
As ×4 at 0.1905 0.7500 0.8513; neighbours 4 O at 1.64–1.72 Å
As ×4 at 0.6697 0.2500 0.9409; neighbours 4 O at 1.64–1.71 Å
O ×4 at 0.0979 0.7500 0.7655; neighbours 1 As at 1.64 Å, 1 Na at 2.23 Å, 2 K at 3.01 Å
O ×8 at 0.3116 0.5042 0.8662; neighbours 1 As at 1.70 Å, 1 Al at 1.88 Å, 1 Na at 2.60 Å, 1 K at 2.90 Å
O ×4 at 0.0431 0.7500 0.9239; neighbours 1 As at 1.72 Å, 2 Al at 1.91 Å
O ×8 at 0.7715 0.5010 0.9741; neighbours 1 As at 1.71 Å, 2 Al at 1.93–2.05 Å, 1 Na at 2.76 Å
O ×4 at 0.6657 0.2500 0.8439; neighbours 1 As at 1.64 Å, 2 K at 2.60–2.65 Å, 2 Na at 2.86 Å
O ×4 at 0.4857 0.2500 0.9823; neighbours 1 As at 1.66 Å, 1 Al at 1.83 Å, 1 Na at 2.61 Å
O ×4 at 0.0573 0.2500 0.9356; neighbours 3 Al at 1.81–1.84 Å, 1 K at 2.95 Å
Volume 190.1 Å³ per formula unit, formation energy -35.91 eV per formula unit

### Sc2Sn2SiS5O24
Space group P1 (No. 1), 102 atoms in the conventional cell
Cell: a = 8.523 Å, b = 8.559 Å, c = 22.404 Å, α = 89.70 °, β = 89.92 °, γ = 60.28 °
Sc: neighbours 6 O at 1.87–2.20 Å
Si: neighbours 4 O at 1.60–1.63 Å
Sn: neighbours 6 O at 1.89–2.13 Å
S: neighbours 4 O at 1.44–1.49 Å
O: neighbours 0 to 1 S at 1.44–1.49 Å, 0 to 1 Sc at 1.87–2.20 Å, 0 to 1 Sn at 1.89–2.13 Å, 0 to 1 Si at 1.60–1.63 Å
Volume 473.1 Å³ per formula unit, formation energy -71.52 eV per formula unit

### KMg6SbO8
Space group Pmm2 (No. 25), 16 atoms in the conventional cell
Cell: a = 4.143 Å, b = 8.356 Å, c = 5.448 Å
K ×1 at 0.5000 0.5000 0.8944; neighbours 10 O at 2.30–3.41 Å
Mg ×1 at 0.0000 0.5000 0.4308; neighbours 5 O at 1.92–2.28 Å
Mg ×1 at 0.0000 0.0000 0.4746; neighbours 5 O at 2.09–2.14 Å
Mg ×2 at 0.5000 0.7423 0.4479; neighbours 5 O at 2.01–2.20 Å
Mg ×2 at 0.0000 0.7294 0.9741; neighbours 5 O at 2.00–2.35 Å
Sb ×1 at 0.5000 0.0000 0.0056; neighbours 5 O at 2.03–2.13 Å
O ×2 at 0.5000 0.7622 0.0795; neighbours 3 Mg at 2.01–2.17 Å, 1 Sb at 2.03 Å, 1 K at 2.41 Å
O ×2 at 0.0000 0.7535 0.5836; neighbours 5 Mg at 2.14–2.28 Å, 2 K at 3.41 Å
O ×1 at 0.5000 0.5000 0.4591; neighbours 4 Mg at 2.03–2.08 Å, 2 K at 2.37–3.08 Å
O ×1 at 0.5000 0.0000 0.3967; neighbours 4 Mg at 2.11–2.17 Å, 1 Sb at 2.13 Å
O ×1 at 0.0000 0.5000 0.0781; neighbours 3 Mg at 1.92–2.00 Å, 2 K at 2.30 Å
O ×1 at 0.0000 0.0000 0.0904; neighbours 3 Mg at 2.09–2.35 Å, 2 Sb at 2.12 Å
Volume 188.6 Å³ per formula unit, formation energy -38.31 eV per formula unit